Relaxed crystal structures (calculated, ±1.2 kcal/mol per atom)

### Na2FeO2
Space group Cmc2_1 (No. 36), 20 atoms in the conventional cell
Cell: a = 2.953 Å, b = 10.462 Å, c = 8.345 Å
Na ×4 at 0.0000 0.1438 0.6667
Na ×4 at 0.0000 0.3907 0.8472
Fe ×4 at 0.0000 0.1223 0.0040
O ×4 at 0.0000 0.2725 0.4055
O ×4 at 0.0000 0.4851 0.5915
Volume 64.4 Å³ per formula unit, formation energy -174 kcal/mol

### K2AgPrBr6
Space group Fm-3m (No. 225), 40 atoms in the conventional cell
Cell: a = 11.237 Å
K ×8 at 0.2500 0.2500 0.7500
Pr ×4 at 0.5000 0.5000 0.5000
Ag ×4 at 0.5000 0.5000 0.0000
Br ×24 at 0.2475 0.0000 0.0000
Volume 354.7 Å³ per formula unit, formation energy -390 kcal/mol
Same arrangement of atoms: Rb2SmAuCl6, Sr2HfSnO6, Cs2NaMoBr6, RbK2DyCl6

### Yb3Cu11Si4
Space group P6_3/mmc (No. 194), 36 atoms in the conventional cell
Cell: a = 8.326 Å, c = 8.565 Å
Yb ×6 at 0.1987 0.3975 0.2500
Cu ×12 at 0.1502 0.3005 0.5902
Cu ×6 at 0.5653 0.1306 0.2500
Cu ×4 at 0.3333 0.6667 0.9906
Si ×6 at 0.5000 0.0000 0.0000
Si ×2 at 0.0000 0.0000 0.2500
Volume 257.1 Å³ per formula unit, formation energy -99 kcal/mol
Same arrangement of atoms: Dy3Cu11Si4, Sc3Ni11Si4, Dy3Ni11Ge4, Er3Cu11Si4

### RbSeO4
Space group C2 (No. 5), 36 atoms in the conventional cell
Cell: a = 20.425 Å, b = 7.444 Å, c = 4.005 Å, β = 100.47 °
Rb ×2 at 0.0000 0.4935 0.5000
Rb ×4 at 0.6657 0.5844 0.0261
Se ×2 at 0.0000 0.9989 0.5000
Se ×4 at 0.6661 0.0741 0.2419
O ×4 at 0.5608 0.6197 0.4166
O ×4 at 0.5320 0.3608 0.8259
O ×4 at 0.6325 0.2141 0.5005
O ×4 at 0.6059 0.9500 0.0499
O ×4 at 0.6966 0.2106 0.9690
O ×4 at 0.7283 0.9603 0.4423
Volume 99.8 Å³ per formula unit, formation energy -131 kcal/mol

### Tl
Space group Im-3m (No. 229), 2 atoms in the conventional cell
Cell: a = 3.811 Å
Tl ×2 at 0.0000 0.0000 0.0000
Volume 27.7 Å³ per formula unit, formation energy 0 kcal/mol
Same arrangement of atoms: Bi, Ca, Mg, Li

### MgCoBiO3
Space group Cm (No. 8), 12 atoms in the conventional cell
Cell: a = 11.381 Å, b = 3.293 Å, c = 5.194 Å, β = 116.52 °
Mg ×2 at 0.9406 0.0000 0.3502
Co ×2 at 0.0623 0.5000 0.9714
Bi ×2 at 0.2482 0.5000 0.6624
O ×2 at 0.0242 0.5000 0.5551
O ×2 at 0.2513 0.5000 0.2506
O ×2 at 0.9744 0.0000 0.0068
Volume 87.1 Å³ per formula unit, formation energy -218 kcal/mol